# Relaxed crystal structures (computed, ±0.03 eV/atom)

### Pb2BrOF
Space group Cmme (No. 67), 20 atoms in the conventional cell
Cell: a = 5.761 Å, b = 12.677 Å, c = 5.770 Å
Pb ×8 at 0.0000 0.6007 0.7208; neighbours 2 O at 2.31 Å, 2 F at 2.51 Å, 4 Br at 3.24–3.67 Å
Br ×4 at 0.5000 0.7500 0.7348; neighbours 8 Pb at 3.24–3.67 Å
O ×4 at 0.2500 0.0000 0.5000; neighbours 4 Pb at 2.31 Å
F ×4 at 0.7500 0.5000 0.0000; neighbours 4 Pb at 2.51 Å
Volume 105.3 Å³ per formula unit, formation energy -1.524 eV/atom

### Pb3BrF5
Space group Cm (No. 8), 18 atoms in the conventional cell
Cell: a = 7.300 Å, b = 4.327 Å, c = 11.064 Å, β = 104.37 °
Pb ×2 at 0.4085 0.0000 0.7437; neighbours 9 F at 2.37–2.94 Å
Pb ×2 at 0.0821 0.5000 0.4175; neighbours 4 F at 2.27–2.55 Å, 3 Br at 3.16–3.18 Å
Pb ×2 at 0.6235 0.5000 0.0072; neighbours 7 F at 2.27–2.97 Å, 3 Br at 3.41–3.55 Å
Br ×2 at 0.3531 0.5000 0.2328; neighbours 6 Pb at 3.16–3.55 Å
F ×2 at 0.1496 0.5000 0.6294; neighbours 4 Pb at 2.27–2.94 Å
F ×2 at 0.2705 0.0000 0.4701; neighbours 4 Pb at 2.48–2.94 Å
F ×2 at 0.7083 0.0000 0.8979; neighbours 4 Pb at 2.42–2.97 Å
F ×2 at 0.4239 0.0000 0.9838; neighbours 4 Pb at 2.27–2.63 Å
F ×2 at 0.0403 0.0000 0.7877; neighbours 4 Pb at 2.35–2.85 Å
Volume 169.3 Å³ per formula unit, formation energy -2.057 eV/atom

### Pb2Br2F
Space group C2/m (No. 12), 10 atoms in the conventional cell
Cell: a = 7.769 Å, b = 3.486 Å, c = 10.217 Å, β = 100.95 °
Pb ×4 at 0.3171 0.5000 0.1641; neighbours 1 F at 2.40 Å, 3 Br at 2.73–3.21 Å
Br ×4 at 0.3825 0.5000 0.6467; neighbours 3 Pb at 2.73–3.21 Å
F ×2 at 0.5000 0.5000 0.0000; neighbours 2 Pb at 2.40 Å
Volume 135.8 Å³ per formula unit, formation energy -0.953 eV/atom